Crystal structures (computed, ±5 kJ/mol per atom)

Cu2H5C3N3O5
Space group C2/c (No. 15), 72 atoms in the conventional cell
Cell: a = 9.596 Å, b = 12.530 Å, c = 5.870 Å, β = 93.97 °
Cu ×8 at 0.3667 0.1653 0.3134; neighbours 1 N at 1.88 Å, 1 O at 1.88 Å
H ×8 at 0.3638 0.0688 0.9533; neighbours 1 O at 0.98 Å
H ×4 at 0.5000 0.5148 0.2500; neighbours 1 N at 1.02 Å
H ×8 at 0.2357 0.0211 0.0748; neighbours 1 O at 0.98 Å
C ×8 at 0.5663 0.6467 0.4332; neighbours 1 O at 1.24 Å, 2 N at 1.35 Å
C ×4 at 0.5000 0.8077 0.2500; neighbours 1 O at 1.25 Å, 2 N at 1.37 Å
N ×4 at 0.5000 0.5959 0.2500; neighbours 1 H at 1.02 Å, 2 C at 1.37 Å
N ×8 at 0.5603 0.7547 0.4350; neighbours 2 C at 1.35 Å, 1 Cu at 1.88 Å
O ×4 at 0.5000 0.9076 0.2500; neighbours 1 C at 1.25 Å
O ×8 at 0.2941 0.0847 0.0621; neighbours 2 H at 0.98 Å, 1 Cu at 1.88 Å
O ×8 at 0.1294 0.0945 0.5871; neighbours 1 C at 1.24 Å
Volume 176.0 Å³ per formula unit, formation energy -1211 kJ/mol

---

Mn6Ni16As7
Space group Fm-3m (No. 225), 116 atoms in the conventional cell
Cell: a = 11.309 Å
Mn ×24 at 0.0000 0.0000 0.3106; neighbours 8 Ni at 2.67–2.88 Å, 4 As at 2.91 Å, 4 Mn at 3.03 Å
Ni ×32 at 0.6179 0.8821 0.3821; neighbours 4 As at 2.31–2.50 Å, 6 Ni at 2.56–2.67 Å, 3 Mn at 2.88 Å
Ni ×32 at 0.6658 0.1658 0.1658; neighbours 3 As at 2.31 Å, 6 Ni at 2.56–2.69 Å, 3 Mn at 2.67 Å
As ×24 at 0.7500 0.7500 0.0000; neighbours 8 Ni at 2.31–2.50 Å, 4 Mn at 2.91 Å
As ×4 at 0.0000 0.0000 0.0000; neighbours 8 Ni at 2.31 Å
Volume 361.6 Å³ per formula unit, formation energy -973 kJ/mol
Same arrangement of atoms: Hf6Pt7Al16, Mn6Ni16Ge7, Mg6Ni16As7, Cr6Ni16Si7

---

GdErZn2
Space group Fm-3m (No. 225), 16 atoms in the conventional cell
Cell: a = 7.093 Å
Gd ×4 at 0.5000 0.0000 0.5000; neighbours 8 Zn at 3.07 Å, 6 Er at 3.55 Å
Er ×4 at 0.0000 0.5000 0.0000; neighbours 8 Zn at 3.07 Å, 6 Gd at 3.55 Å
Zn ×8 at 0.7500 0.7500 0.2500; neighbours 4 Er at 3.07 Å, 4 Gd at 3.07 Å
Volume 89.2 Å³ per formula unit, formation energy -136 kJ/mol
Same arrangement of atoms: PrHoTl2, Mg2SmDy, CaSmPd2, NdYIn2

---

Bi24Cl10O31
Space group P2/c (No. 13), 130 atoms in the conventional cell
Cell: a = 9.926 Å, b = 7.936 Å, c = 29.386 Å, β = 91.39 °
Bi ×4 at 0.0885 0.8445 0.1852; neighbours 8 O at 2.21–2.75 Å
Bi ×4 at 0.9008 0.3785 0.5976; neighbours 3 O at 2.07–2.11 Å, 4 Cl at 3.22–3.34 Å
Bi ×4 at 0.9232 0.3410 0.3041; neighbours 9 O at 2.25–2.91 Å
Bi ×4 at 0.5939 0.1232 0.3337; neighbours 4 O at 2.13–2.34 Å, 3 Cl at 3.22–3.34 Å
Bi ×4 at 0.2089 0.1015 0.2819; neighbours 5 O at 2.18–2.48 Å, 1 Cl at 3.35 Å
Bi ×4 at 0.5615 0.6237 0.0468; neighbours 4 O at 2.21–2.24 Å, 4 Cl at 3.28–3.34 Å
Bi ×4 at 0.7540 0.1197 0.9273; neighbours 6 O at 2.19–2.70 Å, 2 Cl at 3.21–3.24 Å
Bi ×4 at 0.9300 0.1565 0.0917; neighbours 3 O at 2.08–2.11 Å, 2 Cl at 3.22–3.37 Å
Bi ×4 at 0.2530 0.3442 0.0732; neighbours 6 O at 2.18–2.59 Å, 2 Cl at 3.12–3.31 Å
Bi ×4 at 0.2475 0.3762 0.7843; neighbours 4 O at 2.12–2.42 Å, 2 Cl at 3.31 Å
Bi ×4 at 0.5722 0.1245 0.0451; neighbours 4 O at 2.17–2.27 Å, 4 Cl at 3.26–3.30 Å
Bi ×4 at 0.5991 0.6189 0.3376; neighbours 4 O at 2.17–2.30 Å
Cl ×4 at 0.1956 0.6201 0.9905; neighbours 6 Bi at 3.21–3.34 Å
Cl ×4 at 0.8126 0.8720 0.0133; neighbours 5 Bi at 3.12–3.34 Å
Cl ×2 at 0.5000 0.1140 0.7500; neighbours 2 Bi at 3.22 Å
Cl ×4 at 0.3361 0.6254 0.8701; neighbours 5 Bi at 3.22–3.37 Å
Cl ×4 at 0.3436 0.8778 0.3685; neighbours 6 Bi at 3.30–3.35 Å
Cl ×2 at 0.5000 0.3693 0.2500; neighbours 2 Bi at 3.26 Å
O ×4 at 0.6059 0.8717 0.9134; neighbours 4 Bi at 2.17–2.48 Å
O ×4 at 0.3094 0.6321 0.6451; neighbours 4 Bi at 2.18–2.79 Å
O ×4 at 0.9200 0.6336 0.1693; neighbours 4 Bi at 2.11–2.89 Å
O ×4 at 0.8583 0.3990 0.2319; neighbours 4 Bi at 2.12–2.48 Å
O ×4 at 0.7800 0.3725 0.7979; neighbours 4 Bi at 2.17–2.69 Å
O ×4 at 0.0738 0.2346 0.6058; neighbours 3 Bi at 2.07–2.42 Å
O ×4 at 0.4793 0.1250 0.5276; neighbours 4 Bi at 2.18–2.70 Å
O ×4 at 0.1364 0.1118 0.0949; neighbours 3 Bi at 2.08–2.28 Å
O ×4 at 0.9855 0.3994 0.4002; neighbours 4 Bi at 2.09–2.91 Å
O ×4 at 0.6899 0.8789 0.3548; neighbours 4 Bi at 2.21–2.53 Å
O ×4 at 0.8628 0.8488 0.2346; neighbours 4 Bi at 2.16–2.70 Å
O ×4 at 0.2267 0.1254 0.2047; neighbours 4 Bi at 2.13–2.67 Å
O ×4 at 0.9373 0.8768 0.6622; neighbours 4 Bi at 2.09–2.75 Å
O ×4 at 0.4716 0.6255 0.5277; neighbours 4 Bi at 2.21–2.59 Å
O ×4 at 0.3777 0.6234 0.0883; neighbours 4 Bi at 2.18–2.57 Å
O ×2 at 0.0000 0.8509 0.7500; neighbours 4 Bi at 2.29–2.34 Å
Volume 1157.1 Å³ per formula unit, formation energy -7894 kJ/mol